Crystal structure (calculated, machine-learned potential, ±0.03 eV/atom)

CaCu4Nd2O8
Space group Ccce (No. 68), 60 atoms in the conventional cell, origin choice 2
Cell: a = 6.322 Å, b = 10.704 Å, c = 11.200 Å
Ca ×4 at 0.0000 0.7500 0.2500
Nd ×8 at 0.0000 0.7500 0.9125
Cu ×8 at 0.7500 0.0000 0.9308
Cu ×8 at 0.7500 0.0000 0.6804
O ×16 at 0.7785 0.8770 0.8042
O ×16 at 0.8076 0.3752 0.9433
Volume 189.5 Å³ per formula unit, formation energy -2.107 eV/atom

* * *

Crystal structures (±0.03 eV per atom)

### CaCu3Ni4O12
Space group Im-3 (No. 204), 40 atoms in the conventional cell
Cell: a = 7.120 Å
Ca ×2 at 0.0000 0.0000 0.0000; neighbours 12 O at 2.53 Å
Cu ×6 at 0.0000 0.5000 0.0000; neighbours 4 O at 1.85 Å
Ni ×8 at 0.7500 0.2500 0.7500; neighbours 6 O at 1.90 Å
O ×24 at 0.8242 0.0000 0.3088; neighbours 1 Cu at 1.85 Å, 2 Ni at 1.90 Å, 1 Ca at 2.53 Å
Volume 180.5 Å³ per formula unit, formation energy -21.87 eV per formula unit
Same arrangement of atoms: NdMn3V4O12, Cu3YMo4O12, CaCu3Sn4O12, Cu3PrFe4O12

### CaCu3NiSe4
Space group P-43m (No. 215), 9 atoms in the conventional cell
Cell: a = 5.856 Å
Ca ×1 at 0.0000 0.0000 0.0000; neighbours 4 Se at 2.74 Å
Cu ×3 at 0.5000 0.0000 0.5000; neighbours 4 Se at 2.47 Å
Ni ×1 at 0.5000 0.5000 0.5000; neighbours 4 Se at 2.33 Å
Se ×4 at 0.7298 0.7298 0.7298; neighbours 1 Ni at 2.33 Å, 3 Cu at 2.47 Å, 1 Ca at 2.74 Å
Volume 200.8 Å³ per formula unit, formation energy -4.63 eV per formula unit
Same arrangement of atoms: NaCu3TiSe4, RbCoCu3Se4, NaCu3SnSe4, SrCu3GaSe4

### CaCu2O4
Space group I4_1/a (No. 88), 28 atoms in the conventional cell, origin choice 2
Cell: a = 5.695 Å, c = 9.380 Å
Ca ×4 at 0.0000 0.2500 0.6250; neighbours 8 O at 2.40–2.46 Å
Cu ×8 at 0.5000 0.5000 0.5000; neighbours 4 O at 1.83 Å
O ×16 at 0.6401 0.4740 0.6755; neighbours 2 Cu at 1.83 Å, 2 Ca at 2.40–2.46 Å
Volume 76.1 Å³ per formula unit, formation energy -10.37 eV per formula unit
Same arrangement of atoms: Ag2CaO4, BaPd2O4, YMn2O4, CaCo2O4

### CaCu2O4
Space group Pbcm (No. 57), 28 atoms in the conventional cell
Cell: a = 3.395 Å, b = 10.104 Å, c = 9.211 Å
Ca ×4 at 0.8945 0.6560 0.2500; neighbours 8 O at 2.30–2.55 Å
Cu ×8 at 0.3617 0.8876 0.0686; neighbours 4 O at 1.82–1.85 Å
O ×8 at 0.6220 0.0405 0.3881; neighbours 2 Cu at 1.82 Å, 2 Ca at 2.38–2.46 Å
O ×4 at 0.0541 0.7500 0.5000; neighbours 2 Cu at 1.85 Å, 2 Ca at 2.55 Å
O ×4 at 0.3879 0.6873 0.7500; neighbours 2 Cu at 1.84 Å, 2 Ca at 2.30–2.34 Å
Volume 79.0 Å³ per formula unit, formation energy -10.32 eV per formula unit

### CaCuO3
Space group Pm-3m (No. 221), 5 atoms in the conventional cell
Cell: a = 3.755 Å
Ca ×1 at 0.0000 0.0000 0.0000; neighbours 12 O at 2.65 Å
Cu ×1 at 0.5000 0.5000 0.5000; neighbours 6 O at 1.88 Å
O ×3 at 0.0000 0.5000 0.5000; neighbours 2 Cu at 1.88 Å, 4 Ca at 2.65 Å
Volume 52.9 Å³ per formula unit, formation energy -7.07 eV per formula unit
Same arrangement of atoms: CsPbO3, CeMnO3, SrVO3, LiSiO3

### CaCu2O4
Space group I4_1/amd (No. 141), 28 atoms in the conventional cell, origin choice 2
Cell: a = 5.439 Å, c = 12.203 Å
Ca ×4 at 0.0000 0.2500 0.8750; neighbours 4 O at 2.24 Å
Cu ×8 at 0.2500 0.2500 0.2500; neighbours 4 O at 1.83 Å
O ×16 at 0.0000 0.0270 0.2613; neighbours 2 Cu at 1.83 Å, 1 Ca at 2.24 Å
Volume 90.3 Å³ per formula unit, formation energy -9.55 eV per formula unit